Relaxed crystal structure (computed, ±0.7 kcal/mol per atom)

### FeV3O8
Space group P-1 (No. 2), 24 atoms in the conventional cell
Cell: a = 6.260 Å, b = 7.421 Å, c = 7.427 Å, α = 60.40 °, β = 67.23 °, γ = 84.96 °
V ×2 at 0.1924 0.4384 0.8346
V ×2 at 0.1922 0.9455 0.3484
V ×2 at 0.4125 0.7090 0.0067
Fe ×2 at 0.4165 0.2036 0.4896
O ×2 at 0.2547 0.7083 0.5902
O ×2 at 0.2637 0.2216 0.0813
O ×2 at 0.1048 0.0925 0.5465
O ×2 at 0.1065 0.6003 0.0455
O ×2 at 0.2857 0.8147 0.1717
O ×2 at 0.2622 0.3149 0.6897
O ×2 at 0.5082 0.0548 0.2969
O ×2 at 0.5086 0.5524 0.8028
Volume 137.2 Å³ per formula unit, formation energy -627 kcal/mol